Relaxed crystal structures (computed, ±1.2 kcal/mol per atom)

### Mg14LaHf
Space group P-6m2 (No. 187), 16 atoms in the conventional cell
Cell: a = 6.553 Å, c = 10.236 Å
La ×1 at 0.6667 0.3333 0.0000; neighbours 12 Mg at 3.27 Å
Hf ×1 at 0.6667 0.3333 0.5000; neighbours 12 Mg at 3.10–3.28 Å
Mg ×3 at 0.6823 0.8411 0.0000; neighbours 10 Mg at 3.12–3.43 Å, 2 La at 3.28 Å
Mg ×3 at 0.6646 0.8323 0.5000; neighbours 10 Mg at 3.10–3.30 Å, 2 Hf at 3.28 Å
Mg ×6 at 0.8338 0.1662 0.2607; neighbours 10 Mg at 3.10–3.29 Å, 1 Hf at 3.10 Å, 1 La at 3.27 Å
Mg ×2 at 0.3333 0.6667 0.2410; neighbours 12 Mg at 3.16–3.28 Å
Volume 380.7 Å³ per formula unit, formation energy 23 kcal/mol
Same arrangement of atoms: Mg14ZrCo, CaMg14Sn, Mg14NbGa, Mg14AlGa

### NaSc2Nb2P5SO24
Space group P1 (No. 1), 105 atoms in the conventional cell
Cell: a = 8.666 Å, b = 8.672 Å, c = 22.285 Å, α = 90.07 °, β = 90.17 °, γ = 119.85 °
Na: neighbours 6 O at 2.41–2.59 Å
Sc: neighbours 6 O at 1.97–2.14 Å
Nb: neighbours 6 O at 1.87–2.16 Å
P: neighbours 4 O at 1.48–1.59 Å
S: neighbours 4 O at 1.44–1.50 Å
O: neighbours 0 to 1 P at 1.48–1.59 Å, 0 to 1 Nb at 1.87–2.16 Å, 0 to 1 S at 1.44–1.50 Å, 0 to 1 Sc at 1.97–2.14 Å, 0 to 1 Na at 2.41–2.59 Å
Volume 484.2 Å³ per formula unit, formation energy -2217 kcal/mol